## Coordination of Cu by Se alone, 970 crystal sites (calculated)

- 3: share 13%
- 4: share 83%
- other: share 4%

---

## Coordination of Cu by Te alone, 71 crystal sites

- 4: share 93%
- 6: share 4%
- other: share 3%

---

## Coordination of Dy by Se alone, 98 crystal sites

6: share 41%. 8: share 31%. 7: share 15%. 9: share 13%.

---

## Coordination of Er by Cl alone, 44 crystal sites

| neighbours | share |
| --- | --- |
| 5 | 5% |
| 6 | 80% |
| 7 | 16% |

---

## Coordination of Er by F alone, 79 crystal sites

neighbours	share
8	58%
9	16%
7	13%
6	9%
5	4%

---

## Coordination of Er by I alone, 25 crystal sites

- 3: share 8%
- 4: share 12%
- 5: share 56%
- 6: share 24%